## Relaxed crystal structure (computed, from a machine-learned potential, ±3 kJ/mol per atom)

### NaLaHfTiO6
Space group F-43m (No. 216), 40 atoms in the conventional cell
Cell: a = 7.931 Å
Na ×4; neighbours 12 O at 2.80 Å
La ×4; neighbours 12 O at 2.80 Å
Hf ×4; neighbours 6 O at 2.04 Å
Ti ×4; neighbours 6 O at 1.93 Å
O ×24; neighbours 1 Ti at 1.93 Å, 1 Hf at 2.04 Å, 2 Na at 2.80 Å, 2 La at 2.80 Å
Volume 124.7 Å³ per formula unit, formation energy -3252 kJ/mol

* * *

## Relaxed crystal structure (±0.7 kcal/mol per atom)

EuPtO3
Space group Pm (No. 6), 5 atoms in the conventional cell
Cell: a = 3.964 Å, b = 3.988 Å, c = 3.984 Å, β = 94.18 °
Eu ×1 at 0.4950 0.0000 0.5387; neighbours 12 O at 2.54–3.23 Å
Pt ×1 at 0.0064 0.5000 0.0148; neighbours 6 O at 2.01–2.03 Å
O ×1 at 0.0713 0.0000 0.0056; neighbours 2 Pt at 2.01 Å, 4 Eu at 2.60–3.23 Å
O ×1 at 0.9273 0.5000 0.5067; neighbours 2 Pt at 2.01–2.03 Å, 4 Eu at 2.64–3.00 Å
O ×1 at 0.5000 0.5000 0.9342; neighbours 2 Pt at 2.01 Å, 4 Eu at 2.54–3.13 Å
Volume 62.8 Å³ per formula unit, formation energy -182 kcal/mol